# Formation energy in eV/atom of AXO3, Pm-3m (computed, ±0.03 eV/atom)

A \ X  W       Os      Ir
Na     -2.238  -1.281
K      -2.288  -1.328
Rb     -2.196  -1.240  -0.889
Cs             -1.051  -0.736

* * *

# Lattice parameter a in Å of AX3, Pm-3m (±0.7%)

| A \ X | Al | Ga | In | Tl |
| --- | --- | --- | --- | --- |
| Tb | 4.23 |  | 4.56 | 4.64 |
| Dy | 4.22 | 4.21 | 4.55 | 4.64 |
| Er |  | 4.19 | 4.54 | 4.63 |
| Tm | 4.19 | 4.18 |  | 4.63 |
| Lu | 4.17 |  |  | 4.60 |

* * *

# Formation energy in kJ/mol of AX3, Pm-3m (±6 kJ/mol per atom)

| A \ X | Al | In | Tl |
| --- | --- | --- | --- |
| Th |  | -188 | -141 |
| U | -116 | -107 | -39 |
| Pu | -166 | -173 |  |

* * *

# Formation energy in kcal/mol of A2X, Pnma (±1.2 kcal/mol per atom)

A \ X  Si   Ge   Sn   Pb
Ca     -33  -44  -49  -45
Sr     -29  -41  -50  -47
Ba               -50  -48

* * *

# Volume per formula unit in Å³ of AX, R-3m (±2%)

| A \ X | Ni | Pd | Pt |
| --- | --- | --- | --- |
| Cr | 22.7 | 28.4 | 28.1 |
| Co | 21.5 | 26.1 | 26.5 |
| Ni |  | 25.8 | 26.2 |
| Cu | 22.1 | 26.4 | 26.9 |

* * *

# Lattice parameter a in Å of AX, Fm-3m (±0.7%)

A \ X  O     S     Se
La     5.11  5.83  6.04
Ce     5.00  5.73
Nd     4.96  5.66  5.88
Pm           5.63  5.85
Eu     5.09        6.15
Er           5.41  5.65